Relaxed crystal structures (calculated, machine-learned potential, ±5 kJ/mol per atom)

### CaPrFeZrO6
Space group F-43m (No. 216), 40 atoms in the conventional cell
Cell: a = 7.964 Å
Ca ×4 at 0.0000 0.0000 0.0000
Pr ×4 at 0.5000 0.5000 0.5000
Zr ×4 at 0.7500 0.2500 0.2500
Fe ×4 at 0.7500 0.7500 0.2500
O ×24 at 0.7500 0.9953 0.2500
Volume 126.3 Å³ per formula unit, formation energy -2920 kJ/mol

### Y2Co7B3
Space group P6/mmm (No. 191), 24 atoms in the conventional cell
Cell: a = 5.032 Å, c = 12.758 Å
Y ×1 at 0.0000 0.0000 0.0000
Y ×1 at 0.0000 0.0000 0.5000
Y ×2 at 0.0000 0.0000 0.7389
Co ×2 at 0.6667 0.3333 0.0000
Co ×6 at 0.5000 0.5000 0.8457
Co ×6 at 0.5000 0.5000 0.6157
B ×2 at 0.6667 0.3333 0.5000
B ×4 at 0.6667 0.3333 0.7313
Volume 139.9 Å³ per formula unit, formation energy -430 kJ/mol

### Ba6Fe25S27
Space group Pm-3m (No. 221), 58 atoms in the conventional cell
Cell: a = 10.372 Å
Ba ×6 at 0.6998 0.0000 0.0000
Fe ×24 at 0.6300 0.8715 0.3700
Fe ×1 at 0.5000 0.5000 0.5000
S ×1 at 0.0000 0.0000 0.0000
S ×6 at 0.5000 0.7382 0.5000
S ×8 at 0.7781 0.7781 0.2219
S ×12 at 0.7653 0.0000 0.5000
Volume 1115.7 Å³ per formula unit, formation energy -4814 kJ/mol

### Mg2Ga
Space group Cmcm (No. 63), 12 atoms in the conventional cell
Cell: a = 3.275 Å, b = 15.038 Å, c = 4.840 Å
Mg ×4 at 0.5000 0.5591 0.7500
Mg ×4 at 0.0000 0.7302 0.7500
Ga ×4 at 0.5000 0.8902 0.7500
Volume 59.6 Å³ per formula unit, formation energy -24 kJ/mol

### Ho2Pt
Space group Pnma (No. 62), 12 atoms in the conventional cell
Cell: a = 7.040 Å, b = 4.683 Å, c = 8.666 Å
Ho ×4 at 0.8536 0.7500 0.9206
Ho ×4 at 0.9864 0.7500 0.3297
Pt ×4 at 0.2570 0.7500 0.9013
Volume 71.4 Å³ per formula unit, formation energy -273 kJ/mol

### Ca3W2O9
Space group Pnma (No. 62), 56 atoms in the conventional cell
Cell: a = 8.539 Å, b = 7.700 Å, c = 15.496 Å
Ca ×4 at 0.5000 0.5000 0.5000
Ca ×4 at 0.7122 0.2500 0.3580
Ca ×4 at 0.6863 0.7500 0.0747
W ×4 at 0.6446 0.2500 0.1036
W ×4 at 0.7582 0.2500 0.8308
O ×4 at 0.5702 0.2500 0.8783
O ×4 at 0.5535 0.7500 0.9341
O ×4 at 0.6121 0.2500 0.4846
O ×8 at 0.6434 0.9439 0.3656
O ×4 at 0.6353 0.2500 0.2171
O ×4 at 0.7371 0.2500 0.7178
O ×8 at 0.7456 0.0604 0.0689
Volume 254.7 Å³ per formula unit, formation energy -3765 kJ/mol

### BaV10O15
Space group Cmce (No. 64), 104 atoms in the conventional cell
Cell: a = 11.545 Å, b = 10.049 Å, c = 9.410 Å
Ba ×4 at 0.5000 0.5000 0.5000
V ×16 at 0.7544 0.6671 0.1165
V ×16 at 0.3734 0.4133 0.1406
V ×8 at 0.0000 0.8217 0.8666
O ×4 at 0.0000 0.5000 0.5000
O ×8 at 0.0000 0.1564 0.7465
O ×16 at 0.6267 0.5875 0.2440
O ×8 at 0.2500 0.3240 0.2500
O ×16 at 0.1221 0.2419 0.9969
O ×8 at 0.2573 0.5000 0.0000
Volume 272.9 Å³ per formula unit, formation energy -6515 kJ/mol

### Na2Ta4Nb4Si9S3O48
Space group P1 (No. 1), 210 atoms in the conventional cell
Cell: a = 8.738 Å, b = 15.206 Å, c = 22.320 Å, α = 90.52 °, β = 90.04 °, γ = 90.06 °
Na: neighbours 6 O at 2.33–2.78 Å
Ta: neighbours 6 O at 1.84–2.25 Å
Nb: neighbours 6 O at 1.85–2.31 Å
Si: neighbours 4 O at 1.58–1.67 Å
S: neighbours 4 O at 1.44–1.51 Å
O: neighbours 0 to 1 Si at 1.58–1.67 Å, 0 to 1 Nb at 1.85–2.31 Å, 0 to 1 S at 1.44–1.51 Å, 0 to 1 Ta at 1.84–2.25 Å, 0 to 1 Na at 2.33–2.78 Å
Volume 988.6 Å³ per formula unit, formation energy -18498 kJ/mol